Relaxed crystal structures (computed, machine-learned potential, ±1.2 kcal/mol per atom)

Li2Al2Si4O13
Space group P1 (No. 1), 21 atoms in the conventional cell
Cell: a = 4.963 Å, b = 7.582 Å, c = 8.590 Å, α = 65.91 °, β = 89.69 °, γ = 89.84 °
Li ×1 at 0.1339 0.9263 0.2869; neighbours 3 O at 1.86–1.88 Å
Li ×1 at 0.6394 0.1185 0.7103; neighbours 4 O at 1.91–2.16 Å
Al ×1 at 0.1249 0.9205 0.6341; neighbours 4 O at 1.70–1.76 Å
Al ×1 at 0.6457 0.8993 0.1119; neighbours 4 O at 1.71–1.76 Å
Si ×1 at 0.1459 0.0889 0.9018; neighbours 4 O at 1.61 Å
Si ×1 at 0.1765 0.4897 0.9091; neighbours 4 O at 1.58–1.63 Å
Si ×1 at 0.6810 0.4754 0.1262; neighbours 4 O at 1.59–1.62 Å
Si ×1 at 0.6244 0.0579 0.3948; neighbours 4 O at 1.62 Å
O ×1 at 0.5807 0.2878 0.2905; neighbours 2 Si at 1.62 Å
O ×1 at 0.3302 0.9612 0.4558; neighbours 1 Si at 1.62 Å, 1 Al at 1.75 Å, 1 Li at 1.86 Å
O ×1 at 0.3045 0.9685 0.0791; neighbours 1 Si at 1.63 Å, 1 Al at 1.76 Å, 1 Li at 1.88 Å
O ×1 at 0.4746 0.5153 0.9707; neighbours 2 Si at 1.61 Å
O ×1 at 0.9730 0.4224 0.0711; neighbours 2 Si at 1.62 Å
O ×1 at 0.2711 0.0398 0.7499; neighbours 1 Si at 1.62 Å, 1 Al at 1.76 Å, 1 Li at 1.91 Å
O ×1 at 0.1915 0.3176 0.8428; neighbours 2 Si at 1.61 Å
O ×1 at 0.6964 0.6573 0.1733; neighbours 1 Si at 1.59 Å, 1 Al at 1.71 Å
O ×1 at 0.0789 0.6807 0.7569; neighbours 1 Si at 1.58 Å, 1 Al at 1.70 Å
O ×1 at 0.8103 0.0263 0.5578; neighbours 1 Si at 1.62 Å, 1 Al at 1.76 Å, 1 Li at 1.91 Å
O ×1 at 0.8278 0.0367 0.9249; neighbours 1 Si at 1.62 Å, 1 Al at 1.76 Å, 1 Li at 1.93 Å
O ×1 at 0.7624 0.9625 0.2757; neighbours 1 Si at 1.62 Å, 1 Al at 1.76 Å, 1 Li at 1.86 Å
O ×1 at 0.6123 0.4295 0.6016; neighbours 1 Li at 2.16 Å
Volume 295.1 Å³ per formula unit, formation energy -1401 kcal/mol

ZnCu2SnSe2S2
Space group Fmm2 (No. 42), 32 atoms in the conventional cell
Cell: a = 7.751 Å, b = 7.866 Å, c = 11.129 Å
Zn ×4 at 0.5000 0.0000 0.5105; neighbours 2 S at 2.36 Å, 2 Se at 2.45 Å
Cu ×8 at 0.2500 0.7500 0.7397; neighbours 2 S at 2.30 Å, 2 Se at 2.42 Å
Sn ×4 at 0.0000 0.0000 0.5031; neighbours 2 S at 2.43 Å, 2 Se at 2.52 Å
Se ×8 at 0.5000 0.7407 0.8702; neighbours 2 Cu at 2.42 Å, 1 Zn at 2.45 Å, 1 Sn at 2.52 Å
S ×8 at 0.2521 0.0000 0.6333; neighbours 2 Cu at 2.30 Å, 1 Zn at 2.36 Å, 1 Sn at 2.43 Å
Volume 169.6 Å³ per formula unit, formation energy -106 kcal/mol

NaAl6Fe3H3B3Si6O30F
Space group R3m (No. 160), 159 atoms in the conventional cell
Cell: a = 15.974 Å, c = 7.127 Å
Na ×3 at 0.3333 0.6667 0.8962; neighbours 9 O at 2.45–2.81 Å
Al ×18 at 0.6301 0.0347 0.9440; neighbours 6 O at 1.84–1.97 Å
Fe ×9 at 0.4601 0.7300 0.2899; neighbours 5 O at 2.04–2.20 Å, 1 F at 2.15 Å
Si ×18 at 0.6650 0.1415 0.3317; neighbours 4 O at 1.60–1.64 Å
B ×9 at 0.7784 0.8892 0.4516; neighbours 3 O at 1.35–1.39 Å
H ×9 at 0.9375 0.4687 0.7076; neighbours 1 O at 0.97 Å
O ×9 at 0.8756 0.9378 0.4742; neighbours 1 B at 1.35 Å, 2 Fe at 2.04 Å, 1 Na at 2.45 Å
O ×9 at 0.6076 0.8038 0.1762; neighbours 1 H at 0.97 Å, 2 Al at 1.97 Å, 1 Fe at 2.20 Å
O ×9 at 0.1478 0.5739 0.7349; neighbours 2 Si at 1.62 Å, 1 Na at 2.81 Å
O ×9 at 0.5196 0.7598 0.7545; neighbours 2 Si at 1.64 Å, 1 Na at 2.77 Å
O ×18 at 0.6584 0.1343 0.1082; neighbours 1 Si at 1.60 Å, 1 Al at 1.84 Å, 1 Fe at 2.07 Å
O ×18 at 0.6671 0.0485 0.4136; neighbours 1 Si at 1.61 Å, 2 Al at 1.87–1.96 Å
O ×18 at 0.7277 0.1225 0.7749; neighbours 1 B at 1.39 Å, 2 Al at 1.87–1.91 Å
F ×3 at 0.3333 0.6667 0.4634; neighbours 3 Fe at 2.15 Å
Volume 525.0 Å³ per formula unit, formation energy -3513 kcal/mol

Sr3Sn
Space group Pm-3m (No. 221), 4 atoms in the conventional cell
Cell: a = 5.304 Å
Sr ×3 at 0.0000 0.5000 0.5000; neighbours 8 Sr at 3.75 Å, 4 Sn at 3.75 Å
Sn ×1 at 0.0000 0.0000 0.0000; neighbours 12 Sr at 3.75 Å
Volume 149.2 Å³ per formula unit, formation energy -39 kcal/mol
Same arrangement of atoms: Tb3Er, CrHg3, Fe3Al, Mg3Hf

NiLa2O4
Space group I4/mmm (No. 139), 14 atoms in the conventional cell
Cell: a = 3.856 Å, c = 12.498 Å
La ×4 at 0.0000 0.0000 0.3642; neighbours 9 O at 2.34–2.77 Å
Ni ×2 at 0.0000 0.0000 0.0000; neighbours 6 O at 1.93–2.21 Å
O ×4 at 0.0000 0.0000 0.1767; neighbours 1 Ni at 2.21 Å, 5 La at 2.34–2.77 Å
O ×4 at 0.5000 0.0000 0.0000; neighbours 2 Ni at 1.93 Å, 4 La at 2.57 Å
Volume 92.9 Å³ per formula unit, formation energy -485 kcal/mol
Same arrangement of atoms: Ca2GeO4, Sr2TiO4, Rb2FeF4, AgLa2O4

BaZnEu2O5
Space group Pnma (No. 62), 36 atoms in the conventional cell
Cell: a = 12.470 Å, b = 5.760 Å, c = 7.143 Å
Ba ×4 at 0.4005 0.2500 0.9226; neighbours 11 O at 2.69–3.30 Å
Eu ×4 at 0.7923 0.2500 0.1197; neighbours 7 O at 2.33–2.43 Å
Eu ×4 at 0.5743 0.2500 0.3977; neighbours 7 O at 2.32–2.40 Å
Zn ×4 at 0.1500 0.2500 0.6909; neighbours 5 O at 1.97–2.14 Å
O ×8 at 0.9348 0.9950 0.1685; neighbours 1 Zn at 2.03 Å, 3 Eu at 2.32–2.40 Å, 2 Ba at 3.08–3.30 Å
O ×8 at 0.7246 0.5037 0.3549; neighbours 1 Zn at 2.14 Å, 3 Eu at 2.37–2.40 Å, 2 Ba at 2.89–3.08 Å
O ×4 at 0.5992 0.2500 0.0703; neighbours 1 Zn at 1.97 Å, 2 Eu at 2.36–2.43 Å, 3 Ba at 2.69–2.88 Å
Volume 128.3 Å³ per formula unit, formation energy -620 kcal/mol

Li4Ni3Mn2Sn3O16
Space group Cm (No. 8), 56 atoms in the conventional cell
Cell: a = 10.239 Å, b = 5.964 Å, c = 9.207 Å, β = 90.70 °
Li ×2 at 0.1660 0.5000 0.1211; neighbours 4 O at 1.84–2.01 Å
Li ×2 at 0.3823 0.5000 0.0318; neighbours 6 O at 1.82–2.33 Å
Li ×2 at 0.4809 0.5000 0.5009; neighbours 4 O at 1.74–2.02 Å
Li ×2 at 0.8401 0.5000 0.5990; neighbours 4 O at 1.95–2.00 Å
Mn ×2 at 0.1707 0.5000 0.5117; neighbours 6 O at 1.83–2.04 Å
Mn ×2 at 0.8530 0.5000 0.0153; neighbours 6 O at 1.83–2.01 Å
Ni ×2 at 0.3365 0.5000 0.7753; neighbours 6 O at 1.94–2.14 Å
Ni ×4 at 0.9199 0.7433 0.2855; neighbours 6 O at 1.88–2.14 Å
Sn ×4 at 0.0929 0.7480 0.7960; neighbours 6 O at 2.00–2.09 Å
Sn ×2 at 0.6711 0.5000 0.2836; neighbours 6 O at 2.03–2.10 Å
O ×4 at 0.0785 0.7509 0.4004; neighbours 1 Ni at 1.93 Å, 1 Li at 2.02 Å, 1 Mn at 2.04 Å, 1 Sn at 2.07 Å
O ×2 at 0.0241 0.5000 0.6555; neighbours 1 Li at 1.95 Å, 1 Mn at 2.01 Å, 2 Sn at 2.08 Å
O ×2 at 0.1820 0.5000 0.9096; neighbours 2 Li at 1.96–2.33 Å, 1 Ni at 2.02 Å, 2 Sn at 2.02 Å
O ×2 at 0.5079 0.5000 0.6881; neighbours 1 Li at 1.74 Å, 1 Ni at 1.94 Å, 2 Sn at 2.00 Å
O ×2 at 0.4895 0.5000 0.1915; neighbours 1 Li at 1.82 Å, 2 Ni at 1.90 Å, 1 Sn at 2.03 Å
O ×4 at 0.2407 0.7191 0.6418; neighbours 1 Mn at 1.91 Å, 1 Li at 2.00 Å, 1 Ni at 2.04 Å, 1 Sn at 2.09 Å
O ×2 at 0.6863 0.5000 0.9058; neighbours 1 Mn at 1.97 Å, 2 Sn at 2.04 Å
O ×2 at 0.3181 0.5000 0.4011; neighbours 1 Mn at 1.83 Å, 1 Li at 1.89 Å, 2 Ni at 2.14 Å
O ×4 at 0.7748 0.7231 0.1522; neighbours 1 Ni at 1.92 Å, 1 Mn at 2.01 Å, 2 Li at 2.01–2.28 Å, 1 Sn at 2.10 Å
O ×2 at 0.8486 0.5000 0.3872; neighbours 2 Ni at 1.88 Å, 1 Li at 1.95 Å, 1 Sn at 2.04 Å
O ×4 at 0.9211 0.7417 0.9076; neighbours 1 Mn at 1.89 Å, 1 Li at 1.96 Å, 1 Sn at 2.05 Å, 1 Ni at 2.14 Å
O ×2 at 0.9878 0.5000 0.1476; neighbours 1 Mn at 1.83 Å, 1 Li at 1.84 Å, 2 Ni at 2.05 Å
Volume 281.1 Å³ per formula unit, formation energy -1150 kcal/mol

Mg5NbB3O12
Space group Pnma (No. 62), 84 atoms in the conventional cell
Cell: a = 9.320 Å, b = 9.378 Å, c = 9.290 Å
Mg ×8 at 0.1259 0.5844 0.4280; neighbours 6 O at 2.02–2.14 Å
Mg ×8 at 0.4012 0.0754 0.3212; neighbours 6 O at 2.00–2.17 Å
Mg ×4 at 0.1021 0.2500 0.8075; neighbours 6 O at 2.02–2.15 Å
Nb ×4 at 0.0970 0.2500 0.4112; neighbours 7 O at 1.87–2.37 Å
B ×4 at 0.1788 0.2500 0.1299; neighbours 3 O at 1.35–1.41 Å
B ×8 at 0.1730 0.5888 0.1257; neighbours 3 O at 1.35–1.40 Å
O ×4 at 0.0363 0.2500 0.1629; neighbours 1 B at 1.36 Å, 2 Mg at 2.07 Å, 1 Nb at 2.37 Å
O ×4 at 0.2358 0.2500 0.9964; neighbours 1 B at 1.35 Å, 3 Mg at 2.12–2.15 Å
O ×4 at 0.2627 0.2500 0.2556; neighbours 1 B at 1.41 Å, 1 Nb at 2.12 Å, 2 Mg at 2.17 Å
O ×8 at 0.0280 0.5889 0.1290; neighbours 1 B at 1.35 Å, 2 Mg at 2.00–2.02 Å
O ×8 at 0.2523 0.5837 0.2508; neighbours 1 B at 1.38 Å, 3 Mg at 2.02–2.14 Å
O ×8 at 0.2573 0.0920 0.4918; neighbours 1 B at 1.40 Å, 2 Mg at 2.08–2.14 Å, 1 Nb at 2.23 Å
O ×4 at 0.5204 0.2500 0.8979; neighbours 1 Nb at 1.91 Å, 3 Mg at 2.05–2.09 Å
O ×8 at 0.4905 0.0834 0.1193; neighbours 1 Nb at 1.87 Å, 3 Mg at 2.05–2.08 Å
Volume 203.0 Å³ per formula unit, formation energy -1462 kcal/mol